Relaxed crystal structures (computed, machine-learned potential, ±6 kJ/mol per atom)

UAuSn
Space group P6_3mc (No. 186), 6 atoms in the conventional cell
Cell: a = 4.725 Å, c = 7.233 Å
U ×2 at 0.0000 0.0000 0.5129; neighbours 6 Au at 3.05–3.53 Å, 6 Sn at 3.19–3.36 Å, 8 U at 3.62–4.72 Å
Sn ×2 at 0.3333 0.6667 0.7847; neighbours 4 Au at 2.79–3.02 Å, 6 U at 3.19–3.36 Å
Au ×2 at 0.3333 0.6667 0.2024; neighbours 4 Sn at 2.79–3.02 Å, 6 U at 3.05–3.53 Å
Volume 69.9 Å³ per formula unit, formation energy -121 kJ/mol
Same arrangement of atoms: GdPdSb, HfCuGa, YAuSn, CeAuSn

Y2Au2Sn
Space group P4/mbm (No. 127), 10 atoms in the conventional cell
Cell: a = 7.726 Å, c = 3.800 Å
Y ×4 at 0.3297 0.8297 0.5000; neighbours 6 Au at 2.91–3.00 Å, 4 Sn at 3.44 Å, 7 Y at 3.72–4.05 Å
Sn ×2 at 0.5000 0.5000 0.0000; neighbours 4 Au at 3.04 Å, 8 Y at 3.44 Å
Au ×4 at 0.1276 0.6276 0.0000; neighbours 1 Au at 2.79 Å, 6 Y at 2.91–3.00 Å, 2 Sn at 3.04 Å
Volume 113.4 Å³ per formula unit, formation energy -429 kJ/mol
Same arrangement of atoms: Ce2Ni2In, Dy2Cu2Cd, Yb2Au2In, Y2Ni2In

YAu2Sn
Space group Fm-3m (No. 225), 16 atoms in the conventional cell
Cell: a = 6.903 Å
Y ×4 at 0.5000 0.5000 0.5000; neighbours 8 Au at 2.99 Å, 6 Sn at 3.45 Å
Sn ×4 at 0.0000 0.0000 0.0000; neighbours 8 Au at 2.99 Å, 6 Y at 3.45 Å
Au ×8 at 0.7500 0.2500 0.7500; neighbours 4 Sn at 2.99 Å, 4 Y at 2.99 Å
Volume 82.2 Å³ per formula unit, formation energy -263 kJ/mol
Same arrangement of atoms: TbLuHg2, SrHg2Pb, NdErZn2, Li2ZnTl